Crystal structures (computed, ±5 kJ/mol per atom)

### Gd2Zr2O7
Space group P2_1/c (No. 14), 44 atoms in the conventional cell
Cell: a = 7.472 Å, b = 6.716 Å, c = 11.910 Å, β = 97.15 °
Gd ×4 at 0.4856 0.3786 0.6448; neighbours 7 O at 2.26–2.52 Å
Gd ×4 at 0.2588 0.1817 0.3902; neighbours 8 O at 2.19–3.25 Å
Zr ×4 at 0.7506 0.3287 0.9043; neighbours 6 O at 2.03–2.30 Å
Zr ×4 at 0.0423 0.6242 0.3809; neighbours 6 O at 1.98–2.30 Å
O ×4 at 0.0064 0.1706 0.9341; neighbours 3 Zr at 2.11–2.30 Å, 1 Gd at 2.25 Å
O ×4 at 0.4837 0.7189 0.6798; neighbours 1 Zr at 2.04 Å, 3 Gd at 2.29–2.33 Å
O ×4 at 0.6220 0.5874 0.9317; neighbours 1 Zr at 2.03 Å, 3 Gd at 2.26–3.25 Å
O ×4 at 0.1990 0.5816 0.2560; neighbours 2 Zr at 2.02–2.08 Å, 2 Gd at 2.52–3.13 Å
O ×4 at 0.2009 0.1057 0.2056; neighbours 1 Zr at 1.98 Å, 2 Gd at 2.25–2.33 Å
O ×4 at 0.3113 0.5586 0.4879; neighbours 2 Zr at 2.28–2.30 Å, 3 Gd at 2.36–2.79 Å
O ×4 at 0.1303 0.8996 0.4261; neighbours 2 Zr at 2.01–2.16 Å, 1 Gd at 2.19 Å
Volume 148.3 Å³ per formula unit, formation energy -3941 kJ/mol

### Gd2Zr2O7
Space group Imma (No. 74), 44 atoms in the conventional cell
Cell: a = 7.139 Å, b = 7.562 Å, c = 10.571 Å
Gd ×4 at 0.2500 0.2500 0.7500; neighbours 6 O at 2.25 Å
Gd ×4 at 0.2500 0.2500 0.2500; neighbours 8 O at 2.28–2.55 Å
Zr ×4 at 0.5000 0.5000 0.5000; neighbours 6 O at 2.06–2.09 Å
Zr ×4 at 0.0000 0.0000 0.5000; neighbours 8 O at 2.26–2.30 Å
O ×16 at 0.7321 0.9856 0.3792; neighbours 2 Zr at 2.09–2.30 Å, 2 Gd at 2.25–2.42 Å
O ×4 at 0.0000 0.2500 0.6200; neighbours 2 Gd at 2.25 Å, 2 Zr at 2.28 Å
O ×4 at 0.5000 0.7500 0.5777; neighbours 2 Zr at 2.06 Å, 2 Gd at 2.55 Å
O ×4 at 0.0000 0.2500 0.3835; neighbours 2 Zr at 2.26 Å, 2 Gd at 2.28 Å
Volume 142.7 Å³ per formula unit, formation energy -3847 kJ/mol

### Gd2Zr2O7
Space group Fd-3m (No. 227), 88 atoms in the conventional cell, origin choice 2
Cell: a = 10.521 Å
Gd ×16 at 0.5000 0.5000 0.0000; neighbours 8 O at 2.28–2.52 Å
Zr ×16 at 0.7500 0.7500 0.5000; neighbours 6 O at 2.08 Å
O ×48 at 0.8750 0.8750 0.5883; neighbours 2 Zr at 2.08 Å, 2 Gd at 2.52 Å
O ×8 at 0.6250 0.6250 0.1250; neighbours 4 Gd at 2.28 Å
Volume 145.6 Å³ per formula unit, formation energy -4056 kJ/mol
Same arrangement of atoms: Bi2Ir2O7, Pb2Lu2O7, Eu2Zr2O7, Y2W2O7

### GdZrO3
Space group Pm-3m (No. 221), 5 atoms in the conventional cell
Cell: a = 4.094 Å
Gd ×1 at 0.0000 0.0000 0.0000; neighbours 12 O at 2.89 Å
Zr ×1 at 0.5000 0.5000 0.5000; neighbours 6 O at 2.05 Å
O ×3 at 0.5000 0.5000 0.0000; neighbours 2 Zr at 2.05 Å, 4 Gd at 2.89 Å
Volume 68.6 Å³ per formula unit, formation energy -1522 kJ/mol
Same arrangement of atoms: KHoO3, KCaO3, NdReO3, LiEuH3

### GdOs2Si2
Space group I4/mmm (No. 139), 10 atoms in the conventional cell
Cell: a = 4.149 Å, c = 9.671 Å
Gd ×2 at 0.5000 0.5000 0.5000; neighbours 8 Os at 3.19 Å, 10 Si at 3.19–3.59 Å, 4 Gd at 4.15 Å
Si ×4 at 0.5000 0.5000 0.1285; neighbours 4 Os at 2.38 Å, 1 Si at 2.49 Å, 5 Gd at 3.19–3.59 Å
Os ×4 at 0.0000 0.5000 0.2500; neighbours 4 Si at 2.38 Å, 4 Os at 2.93 Å, 4 Gd at 3.19 Å
Volume 83.3 Å³ per formula unit, formation energy -330 kJ/mol
Same arrangement of atoms: SrPd2Sb2, YOs2Si2, SrAu2Ge2, PrPd2As2

### GdP
Space group Fm-3m (No. 225), 8 atoms in the conventional cell
Cell: a = 5.701 Å
Gd ×4 at 0.5000 0.5000 0.0000; neighbours 6 P at 2.85 Å, 12 Gd at 4.03 Å
P ×4 at 0.0000 0.5000 0.0000; neighbours 6 Gd at 2.85 Å
Volume 46.3 Å³ per formula unit, formation energy -343 kJ/mol
Same arrangement of atoms: LuBi, TbBi, SmTe, NpC

### GdPdP
Space group P6_3/mmc (No. 194), 6 atoms in the conventional cell
Cell: a = 4.161 Å, c = 7.497 Å
Gd ×2 at 0.0000 0.0000 0.0000; neighbours 6 P at 3.05 Å, 6 Pd at 3.05 Å, 8 Gd at 3.75–4.16 Å
P ×2 at 0.6667 0.3333 0.2500; neighbours 3 Pd at 2.40 Å, 6 Gd at 3.05 Å
Pd ×2 at 0.6667 0.3333 0.7500; neighbours 3 P at 2.40 Å, 6 Gd at 3.05 Å
Volume 56.2 Å³ per formula unit, formation energy -395 kJ/mol
Same arrangement of atoms: CeNiSn, BaAgBi, LaNiSb, CeCuGe

### GdPtP
Space group P-6m2 (No. 187), 3 atoms in the conventional cell
Cell: a = 4.113 Å, c = 3.882 Å
Gd ×1 at 0.3333 0.6667 0.0000; neighbours 6 P at 3.07 Å, 6 Pt at 3.07 Å, 8 Gd at 3.88–4.11 Å
P ×1 at 0.0000 0.0000 0.5000; neighbours 3 Pt at 2.37 Å, 6 Gd at 3.07 Å
Pt ×1 at 0.6667 0.3333 0.5000; neighbours 3 P at 2.37 Å, 6 Gd at 3.07 Å
Volume 56.9 Å³ per formula unit, formation energy -409 kJ/mol
Same arrangement of atoms: CeAgSi, LaCuGe, YbPtP, SmNiAs